# Relaxed crystal structures (calculated, from a machine-learned potential, ±1.2 kcal/mol per atom)

Ca3SbP
Space group Pm-3m (No. 221), 5 atoms in the conventional cell
Cell: a = 5.358 Å
Ca ×3 at 0.5000 0.0000 0.0000
Sb ×1 at 0.5000 0.5000 0.5000
P ×1 at 0.0000 0.0000 0.0000
Volume 153.8 Å³ per formula unit, formation energy -125 kcal/mol
Same arrangement of atoms: Tm3PbC, Ni3InN, PdFe3N, Yb3PbC

CaPSe3
Space group P2_1/c (No. 14), 20 atoms in the conventional cell
Cell: a = 6.824 Å, b = 7.496 Å, c = 11.551 Å, β = 124.01 °
Ca ×4 at 0.2148 0.6136 0.7531
P ×4 at 0.1288 0.1067 0.5638
Se ×4 at 0.3878 0.9875 0.7655
Se ×4 at 0.7244 0.7976 0.5512
Se ×4 at 0.9012 0.1882 0.0626
Volume 122.5 Å³ per formula unit, formation energy -122 kcal/mol

CaZn2P2
Space group P-3m1 (No. 164), 5 atoms in the conventional cell
Cell: a = 4.025 Å, c = 6.797 Å
Ca ×1 at 0.0000 0.0000 0.0000
Zn ×2 at 0.3333 0.6667 0.6322
P ×2 at 0.6667 0.3333 0.7398
Volume 95.4 Å³ per formula unit, formation energy -94 kcal/mol
Same arrangement of atoms: BaCd2As2, YbCd2As2, Mg2EuBi2, YbAl2Si2

Ca2Pb
Space group Pnma (No. 62), 12 atoms in the conventional cell
Cell: a = 7.996 Å, b = 5.030 Å, c = 9.567 Å
Ca ×4 at 0.3462 0.7500 0.4309
Ca ×4 at 0.4760 0.7500 0.8187
Pb ×4 at 0.7492 0.7500 0.3878
Volume 96.2 Å³ per formula unit, formation energy -45 kcal/mol